## Relaxed crystal structures (computed, ±5 kJ/mol per atom)

AlRuH18N6F6
Space group Pa-3 (No. 205), 128 atoms in the conventional cell
Cell: a = 9.886 Å
Al ×4 at 0.5000 0.0000 0.0000; neighbours 6 F at 1.81 Å
H ×24 at 0.3917 0.7429 0.9429; neighbours 1 N at 1.02 Å
H ×24 at 0.2697 0.6307 0.9546; neighbours 1 N at 1.02 Å
H ×24 at 0.1375 0.6818 0.6319; neighbours 1 N at 1.02 Å
Ru ×4 at 0.0000 0.5000 0.5000; neighbours 6 N at 2.10 Å
N ×24 at 0.3664 0.6454 0.9211; neighbours 3 H at 1.02 Å, 1 Ru at 2.10 Å
F ×24 at 0.1087 0.6347 0.0597; neighbours 1 Al at 1.81 Å
Volume 241.5 Å³ per formula unit, formation energy -3381 kJ/mol

Li5Mn4P8O28
Space group P1 (No. 1), 90 atoms in the conventional cell
Cell: a = 9.576 Å, b = 9.605 Å, c = 10.982 Å, α = 77.18 °, β = 89.50 °, γ = 88.71 °
Li: neighbours 4 to 5 O at 1.79–2.30 Å
Mn: neighbours 5 to 6 O at 1.85–2.54 Å
P: neighbours 4 O at 1.45–1.64 Å
O: neighbours 1 to 2 P at 1.45–1.64 Å, 0 to 2 Li at 1.79–2.30 Å, 0 to 2 Mn at 1.85–2.54 Å
Volume 492.3 Å³ per formula unit, formation energy -10636 kJ/mol

PrI3
Space group P6_3/mmc (No. 194), 8 atoms in the conventional cell
Cell: a = 10.446 Å, c = 4.119 Å
Pr ×2 at 0.3333 0.6667 0.7500; neighbours 6 I at 3.12 Å
I ×6 at 0.2036 0.4072 0.2500; neighbours 2 Pr at 3.12 Å
Volume 194.6 Å³ per formula unit, formation energy -595 kJ/mol

---

## Relaxed crystal structure (±0.03 eV/atom)

### AlN5S5Cl4
Space group Pnma (No. 62), 120 atoms in the conventional cell
Cell: a = 9.481 Å, b = 13.675 Å, c = 19.582 Å
Al ×4 at 0.4799 0.2500 0.3685; neighbours 4 Cl at 2.13–2.15 Å
Al ×4 at 0.9637 0.7500 0.3746; neighbours 4 Cl at 2.13 Å
S ×8 at 0.9337 0.3930 0.3672; neighbours 2 N at 1.56 Å
S ×8 at 0.0503 0.8894 0.0438; neighbours 2 N at 1.58 Å
S ×8 at 0.0009 0.1005 0.8114; neighbours 2 N at 1.56–1.58 Å
S ×8 at 0.7037 0.5058 0.9863; neighbours 2 N at 1.56 Å
S ×8 at 0.2736 0.9731 0.7384; neighbours 2 N at 1.55–1.56 Å
N ×8 at 0.1255 0.9720 0.1896; neighbours 2 S at 1.55 Å
N ×8 at 0.8222 0.4599 0.9409; neighbours 2 S at 1.56 Å
N ×8 at 0.1032 0.5688 0.5596; neighbours 2 S at 1.57 Å
N ×8 at 0.6509 0.9227 0.8018; neighbours 2 S at 1.56 Å
N ×8 at 0.0306 0.1325 0.8874; neighbours 2 S at 1.58 Å
Cl ×8 at 0.9113 0.1218 0.6432; neighbours 1 Al at 2.14 Å
Cl ×4 at 0.2921 0.7500 0.1966; neighbours 1 Al at 2.14 Å
Cl ×4 at 0.8831 0.7500 0.4762; neighbours 1 Al at 2.13 Å
Cl ×4 at 0.3481 0.7500 0.5607; neighbours 1 Al at 2.14 Å
Cl ×8 at 0.1472 0.8779 0.8853; neighbours 1 Al at 2.15 Å
Cl ×4 at 0.4346 0.7500 0.7319; neighbours 1 Al at 2.13 Å
Volume 317.3 Å³ per formula unit, formation energy −0.084 eV/atom